Crystal structure (computed, machine-learned potential, ±1.2 kcal/mol per atom)

Na2Li18Ge17
Space group P31m (No. 157), 111 atoms in the conventional cell
Cell: a = 17.041 Å, c = 8.044 Å
Na ×3 at 0.3459 0.3459 0.5616; neighbours 4 Ge at 2.90–3.15 Å, 8 Li at 3.32–3.65 Å
Na ×2 at 0.6667 0.3333 0.6127; neighbours 4 Ge at 2.98–3.31 Å, 3 Li at 3.33 Å
Na ×1 at 0.0000 0.0000 0.3921; neighbours 4 Ge at 3.03–3.29 Å, 9 Li at 3.29–3.48 Å
Li ×3 at 0.3306 0.0000 0.6815; neighbours 4 Li at 2.91–2.97 Å, 12 Ge at 2.94–3.07 Å
Li ×3 at 0.3326 0.0000 0.3194; neighbours 9 Ge at 2.90–3.01 Å, 5 Li at 2.91–3.16 Å
Li ×3 at 0.1663 0.0000 0.8055; neighbours 9 Ge at 2.85–3.04 Å, 4 Li at 2.95–3.00 Å
Li ×6 at 0.4926 0.1635 0.8084; neighbours 8 Ge at 2.83–2.97 Å, 2 Li at 2.96–2.98 Å, 1 Na at 3.33 Å
Li ×3 at 0.1726 0.0000 0.1776; neighbours 6 Ge at 2.74–2.82 Å, 4 Li at 2.96–3.10 Å, 1 Na at 3.41 Å
Li ×3 at 0.4860 0.4860 0.2416; neighbours 4 Ge at 2.51–2.64 Å, 5 Li at 2.73–3.16 Å, 1 Na at 3.51 Å
Li ×3 at 0.1894 0.1894 0.3117; neighbours 4 Li at 2.61–2.97 Å, 4 Ge at 2.71–2.86 Å, 2 Na at 3.29–3.34 Å
Li ×3 at 0.1556 0.1556 0.6728; neighbours 6 Ge at 2.73–3.08 Å, 4 Li at 2.75–2.96 Å, 2 Na at 3.36–3.48 Å
Li ×3 at 0.2429 0.2429 0.9599; neighbours 4 Ge at 2.55–2.81 Å, 6 Li at 2.75–3.12 Å, 1 Na at 3.65 Å
Li ×6 at 0.4996 0.3372 0.3206; neighbours 4 Li at 2.71–3.10 Å, 5 Ge at 2.76–3.08 Å, 1 Na at 3.32 Å
Li ×6 at 0.3391 0.1915 0.2328; neighbours 4 Ge at 2.53–2.70 Å, 5 Li at 2.61–3.12 Å
Li ×6 at 0.5017 0.1691 0.1782; neighbours 7 Ge at 2.85–2.96 Å, 6 Li at 2.98–3.10 Å
Li ×6 at 0.4332 0.3389 0.9416; neighbours 4 Ge at 2.56–2.89 Å, 2 Li at 2.78–2.81 Å, 1 Na at 3.43 Å
Ge ×3 at 0.3398 0.3398 0.2017; neighbours 9 Li at 2.51–2.91 Å, 1 Na at 2.90 Å
Ge ×6 at 0.5800 0.3340 0.9800; neighbours 6 Li at 2.56–3.08 Å, 3 Ge at 2.57 Å, 1 Na at 3.31 Å
Ge ×2 at 0.6667 0.3333 0.2426; neighbours 3 Ge at 2.58 Å, 6 Li at 2.85–2.95 Å, 1 Na at 2.98 Å
Ge ×3 at 0.0878 0.0878 0.0282; neighbours 3 Ge at 2.57–2.59 Å, 7 Li at 2.70–3.08 Å, 1 Na at 3.29 Å
Ge ×1 at 0.0000 0.0000 0.7681; neighbours 3 Ge at 2.57 Å, 6 Li at 2.76–2.85 Å, 1 Na at 3.03 Å
Ge ×6 at 0.2393 0.0846 0.4870; neighbours 3 Ge at 2.50–2.65 Å, 7 Li at 2.70–3.03 Å
Ge ×6 at 0.4189 0.1767 0.4965; neighbours 3 Ge at 2.50–2.65 Å, 6 Li at 2.60–3.00 Å
Ge ×6 at 0.5030 0.0911 0.4981; neighbours 3 Ge at 2.50–2.69 Å, 6 Li at 2.64–2.94 Å
Ge ×6 at 0.3270 0.1753 0.7499; neighbours 3 Ge at 2.50–2.60 Å, 6 Li at 2.81–3.07 Å, 1 Na at 3.15 Å
Ge ×3 at 0.4960 0.4960 0.7507; neighbours 3 Ge at 2.48–2.56 Å, 5 Li at 2.80–3.01 Å, 1 Na at 2.98 Å
Ge ×3 at 0.4173 0.0000 0.9986; neighbours 3 Ge at 2.48–2.59 Å, 7 Li at 2.56–2.96 Å
Ge ×6 at 0.3298 0.0880 0.9972; neighbours 3 Ge at 2.50–2.60 Å, 7 Li at 2.54–3.01 Å
Volume 674.3 Å³ per formula unit, formation energy -235 kcal/mol

* * *

Crystal structure (±0.03 eV/atom)

NaLi3GeO4
Space group I4_1/a (No. 88), 144 atoms in the conventional cell, origin choice 2
Cell: a = 10.992 Å, c = 12.695 Å
Na ×16 at 0.7746 0.9890 0.0954; neighbours 6 O at 2.41–2.80 Å
Li ×16 at 0.4785 0.4062 0.9440; neighbours 4 O at 1.84–2.16 Å
Li ×16 at 0.6437 0.2580 0.0688; neighbours 4 O at 1.88–2.12 Å
Li ×16 at 0.1626 0.7785 0.8133; neighbours 4 O at 1.93–2.01 Å
Ge ×16 at 0.0337 0.5737 0.6930; neighbours 4 O at 1.75 Å
O ×16 at 0.1715 0.1683 0.5660; neighbours 1 Ge at 1.76 Å, 3 Li at 1.84–2.00 Å, 1 Na at 2.51 Å
O ×16 at 0.9132 0.5852 0.0514; neighbours 1 Ge at 1.75 Å, 3 Li at 1.93–2.01 Å, 2 Na at 2.61 Å
O ×16 at 0.0519 0.4014 0.4210; neighbours 1 Ge at 1.75 Å, 3 Li at 1.88–2.16 Å, 1 Na at 2.41 Å
O ×16 at 0.3292 0.8099 0.5544; neighbours 1 Ge at 1.75 Å, 3 Li at 1.93–2.12 Å, 2 Na at 2.43–2.80 Å
Volume 95.9 Å³ per formula unit, formation energy -2.204 eV/atom